## Crystal structure (calculated, ±3 kJ/mol per atom)

C13Cl3
Space group P6_3/m (No. 176), 192 atoms in the conventional cell
Cell: a = 12.937 Å, c = 18.567 Å
C ×12 at 0.6432 0.7447 0.3260; neighbours 3 C at 1.39–1.49 Å
C ×12 at 0.8479 0.1747 0.7126; neighbours 3 C at 1.39–1.51 Å
C ×6 at 0.4504 0.9731 0.7500; neighbours 3 C at 1.33–1.51 Å
C ×12 at 0.4557 0.7557 0.4609; neighbours 3 C at 1.38–1.45 Å
C ×6 at 0.6319 0.9942 0.2500; neighbours 3 C at 1.33–1.51 Å
C ×12 at 0.3699 0.7898 0.4610; neighbours 3 C at 1.38–1.45 Å
C ×12 at 0.9738 0.4570 0.1829; neighbours 3 C at 1.51 Å, 1 Cl at 1.81 Å
C ×12 at 0.9490 0.4616 0.8767; neighbours 3 C at 1.39–1.51 Å
C ×12 at 0.2860 0.3323 0.3170; neighbours 3 C at 1.51 Å, 1 Cl at 1.81 Å
C ×12 at 0.6418 0.0277 0.7874; neighbours 3 C at 1.39–1.51 Å
C ×12 at 0.5012 0.6135 0.4195; neighbours 3 C at 1.39–1.53 Å
C ×12 at 0.8731 0.6091 0.9033; neighbours 3 C at 1.49–1.53 Å, 1 Cl at 1.80 Å
C ×12 at 0.6620 0.5760 0.6234; neighbours 3 C at 1.39–1.51 Å
C ×12 at 0.8188 0.2593 0.5807; neighbours 3 C at 1.39–1.53 Å
Cl ×12 at 0.7673 0.0331 0.5397; neighbours 1 C at 1.80 Å
Cl ×12 at 0.8120 0.0670 0.1505; neighbours 1 C at 1.81 Å
Cl ×12 at 0.5338 0.1755 0.3496; neighbours 1 C at 1.81 Å
Volume 224.3 Å³ per formula unit, formation energy 255 kJ/mol